# Polymorphs of Mg6TiSnO8 (computed, ±2 kcal/mol)

1) P1, 186.8 Å³ per formula unit, energy above the lowest 0.0 kcal/mol
   Mg: 5 to 6 O at 2.03–2.42 Å
   Ti: 5 O at 1.87–2.24 Å, 1 Sn at 2.75 Å
   Sn: 2 O at 2.21 Å, 1 Ti at 2.75 Å
   O: 1 to 6 Mg at 2.03–2.42 Å, 0 to 2 Ti at 1.87–2.24 Å, 0 to 1 Sn at 2.21 Å
2) P1, 183.4 Å³ per formula unit, energy above the lowest 11.7 kcal/mol
   Mg: 5 to 6 O at 2.02–2.32 Å
   Ti: 6 O at 1.94–2.07 Å
   Sn: 4 O at 2.11–2.83 Å
   O: 0 to 2 Ti at 1.94–2.07 Å, 3 to 6 Mg at 2.02–2.32 Å, 0 to 2 Sn at 2.11–2.83 Å

# Ti3Sn2EP6O24, E = V, Mn, Fe, Co and Ni, space group R3 (No. 146) (±0.03 eV per atom)

compound,a (Å),c (Å),formation energy (eV per formula unit)
Ti3Sn2VP6O24,8.286,23.196,−94.13
Ti3Sn2MnP6O24,8.290,23.265,−94.24
Ti3Sn2FeP6O24,8.302,23.128,−92.75
Ti3Sn2CoP6O24,8.277,23.147,−92.35
Ti3Sn2NiP6O24,8.263,23.096,−92.24

# Crystal structures (±6 kJ/mol per atom)

Ti5CoSn3
Space group P6_3/mcm (No. 193), 18 atoms in the conventional cell
Cell: a = 8.156 Å, c = 5.457 Å
Ti ×6 at 0.0000 0.7484 0.2500
Ti ×4 at 0.6667 0.3333 0.0000
Co ×2 at 0.0000 0.0000 0.0000
Sn ×6 at 0.0000 0.3931 0.2500
Volume 157.2 Å³ per formula unit, formation energy −383 kJ/mol

---

CaB3O10
Space group P-1 (No. 2), 28 atoms in the conventional cell
Cell: a = 6.089 Å, b = 7.125 Å, c = 9.569 Å, α = 78.70 °, β = 74.45 °, γ = 69.54 °
Ca ×2 at 0.8256 0.9000 0.4373
B ×2 at 0.3061 0.3990 0.8820
B ×2 at 0.5369 0.1178 0.7360
B ×2 at 0.1832 0.6236 0.6635
O ×2 at 0.3549 0.2111 0.8432
O ×2 at 0.2626 0.5752 0.7911
O ×2 at 0.1354 0.4806 0.4740
O ×2 at 0.2698 0.4125 0.0277
O ×2 at 0.5317 0.0101 0.6426
O ×2 at 0.7675 0.1527 0.7246
O ×2 at 0.2091 0.4386 0.6057
O ×2 at 0.1007 0.8000 0.5936
O ×2 at 0.9526 0.0613 0.0431
O ×2 at 0.7487 0.2963 0.8022
Volume 186.1 Å³ per formula unit, formation energy −2242 kJ/mol

---

LiThPt2
Space group Fm-3m (No. 225), 16 atoms in the conventional cell
Cell: a = 6.772 Å
Li ×4 at 0.0000 0.5000 0.5000
Th ×4 at 0.0000 0.5000 0.0000
Pt ×8 at 0.2500 0.7500 0.2500
Volume 77.7 Å³ per formula unit, formation energy −300 kJ/mol

# Crystal structures (±0.05 eV/atom)

SnV3O8
Space group Cm (No. 8), 24 atoms in the conventional cell
Cell: a = 12.286 Å, b = 3.781 Å, c = 6.524 Å, β = 107.03 °
V ×2 at 0.0960 0.5000 0.6745; neighbours 6 O at 1.79–2.10 Å
V ×2 at 0.3935 0.0000 0.2876; neighbours 6 O at 1.69–2.11 Å
V ×2 at 0.1980 0.5000 0.2702; neighbours 6 O at 1.63–2.39 Å
Sn ×2 at 0.3020 0.0000 0.7050; neighbours 6 O at 1.96–2.22 Å
O ×2 at 0.3618 0.5000 0.3117; neighbours 3 V at 1.95 Å
O ×2 at 0.2604 0.5000 0.6536; neighbours 2 Sn at 1.96 Å, 2 V at 2.06–2.39 Å
O ×2 at 0.1386 0.5000 0.0108; neighbours 2 V at 1.63–2.10 Å
O ×2 at 0.0600 0.5000 0.3787; neighbours 3 V at 1.85–2.02 Å
O ×2 at 0.4446 0.0000 0.6265; neighbours 2 V at 1.79–2.11 Å, 1 Sn at 1.96 Å
O ×2 at 0.3723 0.0000 0.0203; neighbours 1 V at 1.69 Å, 1 Sn at 1.98 Å
O ×2 at 0.2393 0.0000 0.3502; neighbours 3 V at 1.99–2.05 Å, 1 Sn at 2.22 Å
O ×2 at 0.1333 0.0000 0.7109; neighbours 2 V at 1.94 Å, 1 Sn at 2.09 Å
Volume 144.9 Å³ per formula unit, formation energy -2.288 eV/atom

---

Li6AsS5I
Space group P1 (No. 1), 13 atoms in the conventional cell
Cell: a = 7.089 Å, b = 7.155 Å, c = 7.158 Å, α = 61.04 °, β = 61.01 °, γ = 60.38 °
Li ×1 at 0.9577 0.6286 0.4368; neighbours 3 S at 2.37–2.47 Å, 1 I at 2.98 Å
Li ×1 at 0.9803 0.9750 0.5908; neighbours 3 S at 2.36–2.43 Å, 1 I at 3.01 Å
Li ×1 at 0.9737 0.4204 0.9706; neighbours 3 S at 2.38–2.50 Å, 1 I at 2.91 Å
Li ×1 at 0.6076 0.9670 0.9937; neighbours 3 S at 2.37–2.46 Å, 1 I at 2.93 Å
Li ×1 at 0.4493 0.9955 0.5999; neighbours 3 S at 2.35–2.44 Å, 1 I at 2.99 Å
Li ×1 at 0.4538 0.5919 0.9801; neighbours 3 S at 2.36–2.43 Å, 1 I at 3.00 Å
As ×1 at 0.5010 0.4988 0.5023; neighbours 4 S at 2.15 Å
S ×1 at 0.7465 0.7529 0.7567; neighbours 6 Li at 2.35–2.38 Å
S ×1 at 0.3646 0.3878 0.3775; neighbours 1 As at 2.16 Å, 3 Li at 2.39–2.47 Å
S ×1 at 0.3824 0.8656 0.3854; neighbours 1 As at 2.16 Å, 3 Li at 2.40–2.44 Å
S ×1 at 0.3801 0.3718 0.8663; neighbours 1 As at 2.16 Å, 3 Li at 2.43–2.48 Å
S ×1 at 0.8702 0.3766 0.3727; neighbours 1 As at 2.15 Å, 3 Li at 2.43–2.50 Å
I ×1 at 0.0131 0.9881 0.9873; neighbours 6 Li at 2.91–3.01 Å
Volume 261.3 Å³ per formula unit, formation energy -1.184 eV/atom

---

WO3
Space group Pbcm (No. 57), 16 atoms in the conventional cell
Cell: a = 3.902 Å, b = 7.679 Å, c = 7.404 Å
W ×4 at 0.9356 0.4659 0.2500; neighbours 6 O at 1.75–2.16 Å
O ×4 at 0.9908 0.2621 0.7500; neighbours 2 W at 1.76–2.11 Å
O ×4 at 0.5117 0.5156 0.7500; neighbours 2 W at 1.75–2.16 Å
O ×4 at 0.0000 0.5000 0.0000; neighbours 2 W at 1.89 Å
Volume 55.5 Å³ per formula unit, formation energy -2.199 eV/atom

---

Li2In2GeSe6
Space group Cc (No. 9), 44 atoms in the conventional cell
Cell: a = 12.688 Å, b = 7.402 Å, c = 12.618 Å, β = 109.99 °
Li ×4 at 0.2092 0.7969 0.1644; neighbours 4 Se at 2.63–2.70 Å
Li ×4 at 0.0008 0.6019 0.5004; neighbours 4 Se at 2.62–2.66 Å
In ×4 at 0.0218 0.9074 0.8123; neighbours 4 Se at 2.59–2.61 Å
In ×4 at 0.3442 0.5715 0.5077; neighbours 4 Se at 2.59–2.61 Å
Ge ×4 at 0.2741 0.7327 0.7509; neighbours 4 Se at 2.31 Å
Se ×4 at 0.5164 0.2541 0.9945; neighbours 2 In at 2.59 Å, 2 Li at 2.65–2.66 Å
Se ×4 at 0.8959 0.2280 0.1214; neighbours 2 In at 2.59 Å, 2 Li at 2.65 Å
Se ×4 at 0.4680 0.7491 0.8033; neighbours 1 Ge at 2.32 Å, 1 In at 2.61 Å, 1 Li at 2.62 Å
Se ×4 at 0.7013 0.9755 0.8042; neighbours 1 Ge at 2.31 Å, 1 In at 2.61 Å, 1 Li at 2.70 Å
Se ×4 at 0.2278 0.9861 0.8353; neighbours 1 Ge at 2.33 Å, 1 In at 2.60 Å, 1 Li at 2.63 Å
Se ×4 at 0.1966 0.7649 0.5567; neighbours 1 Ge at 2.32 Å, 1 In at 2.59 Å, 1 Li at 2.63 Å
Volume 278.4 Å³ per formula unit, formation energy -0.835 eV/atom

---

SrAu3In5
Space group Pnma (No. 62), 36 atoms in the conventional cell
Cell: a = 14.245 Å, b = 4.387 Å, c = 12.907 Å
Sr ×4 at 0.7966 0.2500 0.9016; neighbours 6 Au at 3.36–3.51 Å, 11 In at 3.53–3.94 Å, 2 Sr at 4.39 Å
In ×4 at 0.5093 0.2500 0.4110; neighbours 4 Au at 2.77–2.82 Å, 5 In at 3.19–3.33 Å, 3 Sr at 3.53–3.88 Å
In ×4 at 0.8075 0.2500 0.6061; neighbours 4 Au at 2.74–2.94 Å, 5 In at 3.00–3.35 Å, 3 Sr at 3.74–3.82 Å
In ×4 at 0.5721 0.2500 0.0199; neighbours 4 Au at 2.76–2.83 Å, 5 In at 3.00–3.18 Å, 1 Sr at 3.54 Å
In ×4 at 0.5189 0.2500 0.7804; neighbours 5 Au at 2.81–2.97 Å, 6 In at 3.18–3.39 Å, 1 Sr at 3.94 Å
In ×4 at 0.8126 0.2500 0.2066; neighbours 4 Au at 2.68–2.85 Å, 5 In at 3.07–3.39 Å, 3 Sr at 3.68–3.94 Å
Au ×4 at 0.6154 0.2500 0.5904; neighbours 7 In at 2.74–2.85 Å, 2 Sr at 3.51 Å
Au ×4 at 0.6141 0.2500 0.2304; neighbours 7 In at 2.77–2.94 Å, 2 Sr at 3.36 Å
Au ×4 at 0.8881 0.2500 0.3972; neighbours 7 In at 2.68–2.97 Å, 2 Sr at 3.43 Å
Volume 201.7 Å³ per formula unit, formation energy -0.423 eV/atom

---

NiThN6O26
Space group P2_1/c (No. 14), 68 atoms in the conventional cell
Cell: a = 7.483 Å, b = 8.853 Å, c = 14.383 Å, β = 97.61 °
Th ×2 at 0.0000 0.0000 0.5000; neighbours 12 O at 2.48–2.73 Å
Ni ×2 at 0.5000 0.0000 0.0000; neighbours 6 O at 1.96–2.14 Å
N ×4 at 0.8826 0.5757 0.1811; neighbours 3 O at 1.20–1.28 Å
N ×4 at 0.8265 0.1834 0.0175; neighbours 3 O at 1.23–1.28 Å
N ×4 at 0.6408 0.9399 0.3932; neighbours 3 O at 1.20–1.28 Å
O ×4 at 0.9389 0.6762 0.1276; neighbours 1 N at 1.28 Å, 1 Th at 2.50 Å
O ×4 at 0.8366 0.6062 0.2559; neighbours 1 N at 1.20 Å
O ×4 at 0.4399 0.1175 0.1185; neighbours 1 O at 1.21 Å, 1 Ni at 2.10 Å
O ×4 at 0.6854 0.8951 0.4778; neighbours 1 N at 1.28 Å, 1 Th at 2.51 Å
O ×4 at 0.4747 0.2927 0.3366; neighbours 1 O at 1.20 Å
O ×4 at 0.7557 0.0538 0.0258; neighbours 1 N at 1.28 Å, 1 Ni at 1.96 Å
O ×4 at 0.4882 0.9333 0.3544; neighbours 1 N at 1.20 Å
O ×4 at 0.3994 0.3289 0.4022; neighbours 1 O at 1.20 Å, 1 Ni at 2.14 Å
O ×4 at 0.7698 0.9917 0.3537; neighbours 1 N at 1.27 Å, 1 Th at 2.54 Å
O ×4 at 0.5573 0.1274 0.1844; neighbours 1 O at 1.21 Å
O ×4 at 0.0110 0.7007 0.4568; neighbours 1 N at 1.23 Å, 1 Th at 2.73 Å
O ×4 at 0.8782 0.4417 0.1485; neighbours 1 N at 1.27 Å, 1 Th at 2.48 Å
O ×4 at 0.7335 0.2914 0.9843; neighbours 1 N at 1.24 Å, 1 Th at 2.71 Å
Volume 472.2 Å³ per formula unit, formation energy -0.517 eV/atom